# Polymorphs of Tb2Fe17 (calculated, ±12 kJ/mol)

a) P6_3/mmc, 258.1 Å³ per formula unit, energy above the lowest 0.0 kJ/mol; a = 8.487 Å, c = 8.275 Å
   Tb (0.000, 0.000, 0.250): 18 Fe at 2.99–3.29 Å, 2 Tb at 4.14 Å
   Tb (0.333, 0.667, 0.750): 20 Fe at 2.95–3.21 Å
   Fe (0.333, 0.667, 0.394): 13 Fe at 2.37–2.76 Å, 1 Tb at 2.95 Å
   Fe (0.500, 0.500, 0.500): 10 Fe at 2.45–2.60 Å, 2 Tb at 3.21 Å
   Fe (0.329, 0.371, 0.250): 11 Fe at 2.44–3.50 Å, 2 Tb at 2.99–3.04 Å
   Fe (0.166, 0.834, 0.517): 9 Fe at 2.46–2.66 Å, 3 Tb at 3.11–3.29 Å
b) R-3m, 258.2 Å³ per formula unit, energy above the lowest 1.3 kJ/mol; a = 8.487 Å, c = 12.415 Å
   Tb (0.667, 0.333, 0.993): 19 Fe at 3.01–3.26 Å, 1 Tb at 3.97 Å
   Fe (0.667, 0.333, 0.430): 13 Fe at 2.39–2.77 Å, 1 Tb at 3.03 Å
   Fe (0.833, 0.167, 0.823): 9 Fe at 2.45–2.65 Å, 3 Tb at 3.07–3.24 Å
   Fe (0.039, 0.373, 0.667): 11 Fe at 2.43–3.50 Å, 2 Tb at 3.01 Å
   Fe (0.833, 0.667, 0.167): 10 Fe at 2.43–2.60 Å, 2 Tb at 3.26 Å

* * *

# Polymorphs of Tb2Fe2Si2C (±5 kJ/mol)

a) C2/m, 108.0 Å³ per formula unit, energy above the lowest 0.0 kJ/mol; a = 10.576 Å, b = 3.925 Å, c = 6.758 Å, β = 129.6 °
   Tb (0.439, 0.500, 0.206): 2 C at 2.56 Å, 6 Si at 2.99–3.49 Å, 6 Fe at 3.03–3.23 Å, 6 Tb at 3.30–3.93 Å
   Fe (0.702, 0.000, 0.595): 1 C at 1.80 Å, 3 Si at 2.29–2.32 Å, 2 Fe at 2.86 Å, 6 Tb at 3.03–3.23 Å
   Si (0.159, 0.500, 0.212): 3 Fe at 2.29–2.32 Å, 6 Tb at 2.99–3.49 Å
   C (0.500, 0.000, 0.500): 2 Fe at 1.80 Å, 4 Tb at 2.56 Å

b) C2/m, 106.2 Å³ per formula unit, energy above the lowest 396.3 kJ/mol; a = 9.771 Å, b = 4.549 Å, c = 5.919 Å, β = 126.2 °
   Tb (0.310, 0.000, 0.405): 1 C at 2.52 Å, 5 Si at 2.80–3.23 Å, 7 Fe at 3.01–4.01 Å, 7 Tb at 3.05–4.79 Å
   Fe (0.072, 0.000, 0.773): 1 C at 1.85 Å, 3 Si at 2.46–2.51 Å, 1 Fe at 2.66 Å, 7 Tb at 3.01–4.01 Å
   Si (0.881, 0.500, 0.011): 1 Si at 2.41 Å, 3 Fe at 2.46–2.51 Å, 5 Tb at 2.80–3.23 Å
   C (0.000, 0.000, 0.000): 2 Fe at 1.85 Å, 2 Tb at 2.52 Å

* * *

# Polymorphs of Tb2Ni2Cd (±7 meV/atom)

1) P4/mbm, 98.7 Å³ per formula unit, relative energy 10 meV/atom; a = 7.356 Å, c = 3.648 Å
   Tb (0.675, 0.175, 0.500): 6 Ni at 2.81–2.86 Å, 4 Cd at 3.27 Å, 7 Tb at 3.63–3.84 Å
   Cd (0.000, 0.000, 0.000): 4 Ni at 2.93 Å, 8 Tb at 3.27 Å
   Ni (0.120, 0.620, 0.000): 1 Ni at 2.50 Å, 6 Tb at 2.81–2.86 Å, 2 Cd at 2.93 Å
2) Cmmm, 100.8 Å³ per formula unit, relative energy 0 meV/atom; a = 3.925 Å, b = 14.075 Å, c = 3.651 Å
   Tb (0.500, 0.363, 0.000): 6 Ni at 2.81–2.95 Å, 4 Cd at 3.30 Å, 7 Tb at 3.65–3.93 Å
   Cd (0.500, 0.000, 0.500): 2 Ni at 2.79 Å, 8 Tb at 3.30 Å
   Ni (0.500, 0.198, 0.500): 2 Ni at 2.44 Å, 1 Cd at 2.79 Å, 6 Tb at 2.81–2.95 Å